## Relaxed crystal structures (computed, ±0.03 eV/atom)

### Mg2LaTaO6
Space group Imma (No. 74), 40 atoms in the conventional cell
Cell: a = 6.790 Å, b = 7.510 Å, c = 10.387 Å
La ×4 at 0.5000 0.5000 0.0000
Mg ×4 at 0.2500 0.2500 0.2500
Mg ×4 at 0.7500 0.7500 0.2500
Ta ×4 at 0.0000 0.0000 0.0000
O ×4 at 0.5000 0.7500 0.1441
O ×4 at 0.0000 0.2500 0.9227
O ×16 at 0.7114 0.4355 0.3786
Volume 132.4 Å³ per formula unit, formation energy -3.056 eV/atom

---

### Mg2La3TaO9
Space group P2_1/c (No. 14), 60 atoms in the conventional cell
Cell: a = 7.933 Å, b = 5.673 Å, c = 18.491 Å, β = 115.31 °
La ×4 at 0.9192 0.5358 0.6598
La ×4 at 0.6094 0.5440 0.3454
La ×4 at 0.2340 0.5490 0.0034
Mg ×4 at 0.8311 0.4957 0.8304
Mg ×2 at 0.5000 0.5000 0.5000
Mg ×2 at 0.0000 0.0000 0.0000
Ta ×4 at 0.6661 0.0003 0.6677
O ×4 at 0.8870 0.7038 0.9281
O ×4 at 0.5586 0.7153 0.6010
O ×4 at 0.2175 0.7166 0.2678
O ×4 at 0.8645 0.2061 0.8998
O ×4 at 0.5238 0.1995 0.5734
O ×4 at 0.1948 0.2033 0.2384
O ×4 at 0.2301 0.9708 0.9766
O ×4 at 0.8808 0.9783 0.6394
O ×4 at 0.5432 0.9803 0.3014
Volume 188.1 Å³ per formula unit, formation energy -3.525 eV/atom

---

### MgLa4Ti4O10
Space group P1 (No. 1), 19 atoms in the conventional cell
Cell: a = 5.502 Å, b = 5.713 Å, c = 9.057 Å, α = 106.92 °, β = 107.36 °, γ = 90.10 °
La ×1 at 0.6282 0.0979 0.2342
La ×1 at 0.3890 0.9033 0.7676
La ×1 at 0.2194 0.6693 0.3383
La ×1 at 0.8760 0.3342 0.6662
Mg ×1 at 0.9756 0.5024 0.0042
Ti ×1 at 0.9931 0.9999 0.9998
Ti ×1 at 0.4860 0.4992 0.9984
Ti ×1 at 0.2653 0.2203 0.4939
Ti ×1 at 0.7735 0.7790 0.5057
O ×1 at 0.7236 0.7446 0.9778
O ×1 at 0.7421 0.2530 0.0173
O ×1 at 0.2234 0.7332 0.9793
O ×1 at 0.2429 0.2656 0.0192
O ×1 at 0.1234 0.0764 0.2554
O ×1 at 0.8707 0.9242 0.7433
O ×1 at 0.6383 0.6833 0.2587
O ×1 at 0.3760 0.3169 0.7403
O ×1 at 0.5538 0.4411 0.4679
O ×1 at 0.0834 0.5561 0.5326
Volume 258.7 Å³ per formula unit, formation energy -2.776 eV/atom

---

### MgLa2TiO6
Space group P2_1/c (No. 14), 20 atoms in the conventional cell
Cell: a = 5.533 Å, b = 5.562 Å, c = 9.579 Å, β = 125.21 °
La ×4 at 0.2564 0.4663 0.7495
Mg ×2 at 0.0000 0.5000 0.0000
Ti ×2 at 0.5000 0.0000 0.0000
O ×4 at 0.8190 0.5165 0.7432
O ×4 at 0.3326 0.2785 0.0411
O ×4 at 0.7370 0.2091 0.9603
Volume 120.4 Å³ per formula unit, formation energy -3.611 eV/atom

---

### MgLa3Ti4O12
Space group P1 (No. 1), 20 atoms in the conventional cell
Cell: a = 5.359 Å, b = 5.439 Å, c = 9.382 Å, α = 83.04 °, β = 81.74 °, γ = 84.17 °
La ×1 at 0.8403 0.7893 0.0899
La ×1 at 0.7208 0.7189 0.4926
La ×1 at 0.1908 0.2411 0.9140
Mg ×1 at 0.6300 0.6262 0.8452
Ti ×1 at 0.7995 0.2783 0.2647
Ti ×1 at 0.7478 0.1886 0.6751
Ti ×1 at 0.2781 0.8033 0.3045
Ti ×1 at 0.1890 0.7451 0.7215
O ×1 at 0.1054 0.0649 0.1806
O ×1 at 0.8999 0.9659 0.8286
O ×1 at 0.0249 0.5921 0.2851
O ×1 at 0.9467 0.4929 0.7223
O ×1 at 0.8085 0.2009 0.4785
O ×1 at 0.7843 0.3939 0.0217
O ×1 at 0.5819 0.0010 0.2760
O ×1 at 0.4802 0.9390 0.7111
O ×1 at 0.5395 0.5491 0.2869
O ×1 at 0.4700 0.4460 0.7114
O ×1 at 0.2605 0.6673 0.9431
O ×1 at 0.2084 0.8029 0.4972
Volume 267.7 Å³ per formula unit, formation energy -3.170 eV/atom

---

### MgLa4Ti3O12
Space group P-1 (No. 2), 20 atoms in the conventional cell
Cell: a = 5.586 Å, b = 5.608 Å, c = 7.830 Å, α = 90.62 °, β = 90.27 °, γ = 90.76 °
La ×2 at 0.9910 0.9593 0.2518
La ×2 at 0.5066 0.4559 0.2513
Mg ×1 at 0.5000 0.0000 0.5000
Ti ×1 at 0.0000 0.5000 0.0000
Ti ×1 at 0.0000 0.5000 0.5000
Ti ×1 at 0.5000 0.0000 0.0000
O ×2 at 0.9206 0.4824 0.7431
O ×2 at 0.7977 0.2149 0.0439
O ×2 at 0.7925 0.2222 0.4565
O ×2 at 0.7077 0.7057 0.0454
O ×2 at 0.7248 0.7070 0.4593
O ×2 at 0.5814 0.9846 0.7551
Volume 245.3 Å³ per formula unit, formation energy -3.568 eV/atom

---

### MgLa4Ti3O12
Space group R-3 (No. 148), 60 atoms in the conventional cell
Cell: a = 5.635 Å, c = 26.920 Å
La ×6 at 0.6667 0.3333 0.4665
La ×6 at 0.6667 0.3333 0.6142
Mg ×3 at 0.0000 0.0000 0.5000
Ti ×3 at 0.6667 0.3333 0.3333
Ti ×6 at 0.0000 0.0000 0.4088
O ×18 at 0.6689 0.7601 0.4557
O ×18 at 0.6565 0.7564 0.6264
Volume 246.7 Å³ per formula unit, formation energy -3.474 eV/atom

---

### MgZnLa2TiO6
Space group P1 (No. 1), 11 atoms in the conventional cell
Cell: a = 5.480 Å, b = 5.634 Å, c = 6.255 Å, α = 111.16 °, β = 109.80 °, γ = 99.90 °
La ×1 at 0.8152 0.3015 0.6325
La ×1 at 0.2067 0.6757 0.3887
Mg ×1 at 0.4783 0.0874 0.0101
Ti ×1 at 0.9906 0.9896 0.0206
Zn ×1 at 0.4228 0.4914 0.8427
O ×1 at 0.8787 0.2362 0.2575
O ×1 at 0.3611 0.0088 0.2563
O ×1 at 0.8364 0.6809 0.0451
O ×1 at 0.0639 0.7884 0.7356
O ×1 at 0.2328 0.3309 0.0371
O ×1 at 0.6420 0.9806 0.7618
Volume 159.6 Å³ per formula unit, formation energy -2.922 eV/atom